Relaxed crystal structures (calculated, machine-learned potential, ±3 kJ/mol per atom)

### BeTmNF6
Space group P-1 (No. 2), 18 atoms in the conventional cell
Cell: a = 5.651 Å, b = 6.825 Å, c = 7.644 Å, α = 114.43 °, β = 103.68 °, γ = 92.32 °
Tm ×2 at 0.3305 0.8690 0.7477; neighbours 6 F at 2.14–2.17 Å
Be ×2 at 0.7044 0.7024 0.4003; neighbours 4 F at 1.54 Å
N ×2 at 0.0798 0.5479 0.0798; neighbours 1 N at 1.23 Å, 1 F at 1.38 Å
F ×2 at 0.6981 0.8252 0.2697; neighbours 1 Be at 1.54 Å, 1 Tm at 2.16 Å
F ×2 at 0.3344 0.5458 0.7294; neighbours 1 Be at 1.54 Å, 1 Tm at 2.15 Å
F ×2 at 0.5010 0.7630 0.5086; neighbours 1 Be at 1.54 Å, 1 Tm at 2.14 Å
F ×2 at 0.8803 0.6052 0.8468; neighbours 1 N at 1.38 Å
F ×2 at 0.3014 0.9957 0.0487; neighbours 2 Tm at 2.15–2.17 Å
F ×2 at 0.9592 0.7696 0.5578; neighbours 1 Be at 1.55 Å, 1 Tm at 2.14 Å
Volume 128.8 Å³ per formula unit, formation energy -2662 kJ/mol

### Na3Be3Pb2F13
Space group P2_1 (No. 4), 42 atoms in the conventional cell
Cell: a = 9.322 Å, b = 6.986 Å, c = 9.426 Å, β = 119.42 °
Na ×2 at 0.8275 0.4944 0.1755; neighbours 8 F at 2.30–2.90 Å
Na ×2 at 0.1606 0.5082 0.8238; neighbours 9 F at 2.39–2.85 Å
Na ×2 at 0.2378 0.7540 0.5035; neighbours 7 F at 2.29–2.75 Å
Be ×2 at 0.5284 0.7472 0.9107; neighbours 4 F at 1.51–1.57 Å
Be ×2 at 0.0891 0.7551 0.1251; neighbours 4 F at 1.53–1.55 Å
Be ×2 at 0.8698 0.7559 0.4697; neighbours 4 F at 1.51–1.58 Å
Pb ×2 at 0.4846 0.7471 0.2672; neighbours 8 F at 2.39–2.94 Å
Pb ×2 at 0.7573 0.7567 0.7457; neighbours 7 F at 2.36–2.71 Å
F ×2 at 0.5860 0.5753 0.8431; neighbours 1 Be at 1.57 Å, 2 Pb at 2.47–2.54 Å, 1 Na at 2.88 Å
F ×2 at 0.1866 0.5964 0.2518; neighbours 1 Be at 1.55 Å, 2 Pb at 2.43–2.91 Å, 1 Na at 2.44 Å
F ×2 at 0.7493 0.5802 0.4304; neighbours 1 Be at 1.58 Å, 2 Na at 2.35–2.90 Å, 1 Pb at 2.47 Å
F ×2 at 0.3973 0.4263 0.1296; neighbours 1 Be at 1.57 Å, 2 Pb at 2.52–2.56 Å, 1 Na at 2.69 Å
F ×2 at 0.8689 0.4387 0.7721; neighbours 1 Be at 1.54 Å, 1 Pb at 2.41 Å, 2 Na at 2.56–2.62 Å
F ×2 at 0.2522 0.4300 0.5827; neighbours 1 Be at 1.57 Å, 2 Na at 2.37–2.85 Å, 1 Pb at 2.50 Å
F ×2 at 0.6171 0.7322 0.0981; neighbours 1 Be at 1.54 Å, 2 Na at 2.40–2.66 Å, 1 Pb at 2.45 Å
F ×2 at 0.9024 0.7241 0.0455; neighbours 1 Be at 1.54 Å, 2 Na at 2.32–2.55 Å, 1 Pb at 2.47 Å
F ×2 at 0.9561 0.7475 0.3695; neighbours 1 Be at 1.51 Å, 3 Na at 2.29–2.42 Å
F ×2 at 0.3432 0.7532 0.8318; neighbours 1 Be at 1.51 Å, 3 Na at 2.30–2.75 Å
F ×2 at 0.1442 0.7618 0.9969; neighbours 1 Be at 1.53 Å, 2 Na at 2.40–2.46 Å, 1 Pb at 2.94 Å
F ×2 at 0.9903 0.7631 0.6527; neighbours 1 Be at 1.53 Å, 2 Na at 2.33–2.40 Å, 1 Pb at 2.71 Å
F ×2 at 0.4909 0.7977 0.5211; neighbours 1 Na at 2.30 Å, 2 Pb at 2.36–2.39 Å
Volume 267.4 Å³ per formula unit, formation energy -6249 kJ/mol